## Crystal structure (calculated, ±0.05 eV/atom)

La3V2N6
Space group I4/mmm (No. 139), 22 atoms in the conventional cell
Cell: a = 3.890 Å, c = 19.909 Å
La ×2; neighbours 8 N at 2.60 Å
La ×4; neighbours 9 N at 2.58–2.77 Å
V ×4; neighbours 5 N at 1.80–1.97 Å
N ×8; neighbours 2 V at 1.97 Å, 4 La at 2.60–2.65 Å
N ×4; neighbours 1 V at 1.80 Å, 5 La at 2.58–2.77 Å
Volume 150.6 Å³ per formula unit, formation energy -1.334 eV/atom

---

## Crystal structures (±5 kJ/mol per atom)

LaWN3
Space group R3c (No. 161), 30 atoms in the conventional cell
Cell: a = 5.663 Å, c = 13.821 Å
La ×6 at 0.3333 0.6667 0.9073
W ×6 at 0.3333 0.6667 0.6538
N ×18 at 0.4496 0.9985 0.2573
Volume 64.0 Å³ per formula unit, formation energy -492 kJ/mol
Same arrangement of atoms: YWN3, LaMoN3

LaWN3
Space group R3m (No. 160), 15 atoms in the conventional cell
Cell: a = 5.648 Å, c = 6.984 Å
La ×3 at 0.3333 0.6667 0.1892
W ×3 at 0.0000 0.0000 0.0259
N ×9 at 0.4968 0.9935 0.4831
Volume 64.3 Å³ per formula unit, formation energy -483 kJ/mol
Same arrangement of atoms: LaMoN3, BaTiO3, RbTaO3, KPtO3